## Crystal structures (computed, ±0.05 eV per atom)

### Mo3Zn
Space group Pm-3m (No. 221), 4 atoms in the conventional cell
Cell: a = 3.913 Å
Zn ×1 at 0.0000 0.0000 0.0000; neighbours 12 Mo at 2.77 Å
Mo ×3 at 0.0000 0.5000 0.5000; neighbours 8 Mo at 2.77 Å, 4 Zn at 2.77 Å
Volume 59.9 Å³ per formula unit, formation energy 0.76 eV per formula unit
Same arrangement of atoms: Mg3Tl, Hf3Pb, Li3Mg, Al3Sn

### Rb3FeS3
Space group P2_1/c (No. 14), 28 atoms in the conventional cell
Cell: a = 7.927 Å, b = 12.770 Å, c = 10.305 Å, β = 127.39 °
Rb ×4 at 0.3553 0.9247 0.1113; neighbours 6 S at 3.23–3.94 Å
Rb ×4 at 0.3874 0.6352 0.0185; neighbours 6 S at 3.18–4.13 Å
Rb ×4 at 0.8717 0.8108 0.0805; neighbours 7 S at 3.24–3.83 Å
Fe ×4 at 0.0627 0.5556 0.1535; neighbours 4 S at 2.25–2.32 Å
S ×4 at 0.1403 0.1101 0.6167; neighbours 2 Fe at 2.30–2.32 Å, 5 Rb at 3.23–4.13 Å
S ×4 at 0.1206 0.0505 0.2450; neighbours 1 Fe at 2.25 Å, 7 Rb at 3.28–3.83 Å
S ×4 at 0.3504 0.6608 0.3076; neighbours 1 Fe at 2.26 Å, 7 Rb at 3.18–3.94 Å
Volume 207.2 Å³ per formula unit, formation energy -8.05 eV per formula unit

### Cu2SiS3
Space group Fdd2 (No. 43), 96 atoms in the conventional cell
Cell: a = 7.398 Å, b = 22.345 Å, c = 10.165 Å
Cu ×16 at 0.4933 0.3277 0.4154; neighbours 4 S at 2.27–2.36 Å
Cu ×8 at 0.5000 0.5000 0.9193; neighbours 4 S at 2.30–2.36 Å
Cu ×8 at 0.5000 0.5000 0.4126; neighbours 4 S at 2.28 Å
Si ×16 at 0.9810 0.6656 0.4168; neighbours 4 S at 2.07–2.23 Å
S ×16 at 0.4846 0.5865 0.7859; neighbours 2 Si at 2.21–2.23 Å, 2 Cu at 2.36 Å
S ×16 at 0.9959 0.2588 0.2979; neighbours 1 Si at 2.08 Å, 3 Cu at 2.27–2.30 Å
S ×16 at 0.4892 0.4140 0.2930; neighbours 1 Si at 2.07 Å, 3 Cu at 2.28–2.29 Å
Volume 105.0 Å³ per formula unit, formation energy -3.66 eV per formula unit